Crystal structures (calculated, machine-learned potential, ±0.03 eV per atom)

CsZnYSe3
Space group Cmcm (No. 63), 24 atoms in the conventional cell
Cell: a = 4.118 Å, b = 15.699 Å, c = 10.884 Å
Cs ×4 at 0.5000 0.2584 0.7500; neighbours 8 Se at 3.58–3.86 Å
Y ×4 at 0.5000 0.0000 0.5000; neighbours 6 Se at 2.85 Å
Zn ×4 at 0.0000 0.0405 0.7500; neighbours 4 Se at 2.43–2.55 Å
Se ×8 at 0.0000 0.1194 0.5577; neighbours 1 Zn at 2.43 Å, 2 Y at 2.85 Å, 3 Cs at 3.66–3.86 Å
Se ×4 at 0.5000 0.0551 0.2500; neighbours 2 Zn at 2.55 Å, 2 Y at 2.86 Å, 2 Cs at 3.58 Å
Volume 175.9 Å³ per formula unit, formation energy -10.16 eV per formula unit

---

Li4SnB2O6
Space group Pnnm (No. 58), 26 atoms in the conventional cell
Cell: a = 8.748 Å, b = 9.108 Å, c = 3.437 Å
Li ×4 at 0.1913 0.5209 0.0000; neighbours 4 O at 1.97–2.03 Å
Li ×4 at 0.0062 0.6923 0.5000; neighbours 4 O at 1.94–1.99 Å
Sn ×2 at 0.5000 0.5000 0.5000; neighbours 6 O at 2.41–2.68 Å
B ×4 at 0.7586 0.7304 0.0000; neighbours 3 O at 1.37–1.40 Å
O ×4 at 0.6375 0.6300 0.0000; neighbours 1 B at 1.40 Å, 2 Li at 1.98–2.03 Å, 2 Sn at 2.41 Å
O ×4 at 0.2220 0.6226 0.5000; neighbours 1 B at 1.38 Å, 3 Li at 1.97–1.99 Å, 1 Sn at 2.68 Å
O ×4 at 0.9049 0.6767 0.0000; neighbours 1 B at 1.37 Å, 3 Li at 1.94–1.99 Å
Volume 136.9 Å³ per formula unit, formation energy -29.83 eV per formula unit

---

Zr2N2Se
Space group P6_3/mmc (No. 194), 10 atoms in the conventional cell
Cell: a = 3.632 Å, c = 13.142 Å
Zr ×4 at 0.6667 0.3333 0.0990; neighbours 4 N at 2.14–2.17 Å, 3 Se at 2.89 Å
Se ×2 at 0.0000 0.0000 0.7500; neighbours 6 Zr at 2.89 Å
N ×4 at 0.6667 0.3333 0.9336; neighbours 4 Zr at 2.14–2.17 Å
Volume 75.1 Å³ per formula unit, formation energy -8.96 eV per formula unit
Same arrangement of atoms: Tm2TeO2, Zr2N2S, Er2TeO2, Ho2TeO2